Crystal structures of LiMnF3 (computed, from a machine-learned potential, ±0.8 kcal/mol)

A) P-3, 57.9 Å³ per formula unit, relative energy 7.3 kcal/mol
   Li: 6 F at 1.88–2.22 Å
   Mn: 6 F at 2.00–2.28 Å
   F: 1 to 3 Li at 1.88–2.22 Å, 2 Mn at 2.00–2.28 Å

B) Pnna, 56.4 Å³ per formula unit, relative energy 1.7 kcal/mol
   Li: 6 F at 1.88–2.23 Å
   Mn: 6 F at 2.10–2.14 Å
   F: 2 Li at 1.88–2.23 Å, 2 Mn at 2.10–2.14 Å

C) P4_2/n, 56.8 Å³ per formula unit, relative energy 7.7 kcal/mol
   Li: 5 F at 1.86–2.01 Å
   Mn: 6 F at 2.04–2.33 Å
   F: 1 to 3 Li at 1.86–2.01 Å, 1 to 3 Mn at 2.04–2.33 Å

D) P6_322, 53.2 Å³ per formula unit, relative energy 0.0 kcal/mol
   Li: 6 F at 1.97 Å
   Mn: 6 F at 2.12 Å
   F: 2 Li at 1.97 Å, 2 Mn at 2.12 Å

* * *

Median bond lengths in relaxed crystals

bond,neighbours,"average length, median (Å)","average length, middle 80% (Å)",crystals,example
Mn(V)–F,6,1.96,1.75–1.98,6,Cs2MnOF5

* * *

Relaxed crystal structure (±0.03 eV/atom)

LiMn2OF3
Space group R3m (No. 160), 42 atoms in the conventional cell
Cell: a = 6.193 Å, c = 15.195 Å
Li ×3 at 0.3333 0.6667 0.1684; neighbours 6 F at 2.05–2.10 Å
Li ×3 at 0.6667 0.3333 0.1922; neighbours 1 O at 1.92 Å, 3 F at 2.01 Å
Mn ×9 at 0.1709 0.3417 0.3326; neighbours 2 O at 2.01–2.05 Å, 4 F at 2.20–2.23 Å
Mn ×3 at 0.0000 0.0000 0.1438; neighbours 1 O at 1.95 Å, 3 F at 2.05 Å
O ×3 at 0.6667 0.3333 0.0657; neighbours 1 Li at 1.92 Å, 3 Mn at 2.01 Å
O ×3 at 0.0000 0.0000 0.2722; neighbours 4 Mn at 1.95–2.05 Å
F ×9 at 0.0136 0.5068 0.2426; neighbours 2 Li at 2.01–2.05 Å, 2 Mn at 2.20 Å
F ×9 at 0.1743 0.8257 0.0880; neighbours 3 Mn at 2.05–2.23 Å, 1 Li at 2.10 Å
Volume 84.1 Å³ per formula unit, formation energy -2.694 eV/atom